# Relaxed crystal structure (computed, machine-learned potential, ±3 kJ/mol per atom)

### NaTiPO5
Space group Pna2_1 (No. 33), 64 atoms in the conventional cell
Cell: a = 12.534 Å, b = 6.245 Å, c = 10.540 Å
Na ×4 at 0.8431 0.1995 0.2764; neighbours 7 O at 2.49–2.79 Å
Na ×4 at 0.6002 0.2429 0.0777; neighbours 5 O at 2.35–2.81 Å
Ti ×4 at 0.7272 0.7095 0.2361; neighbours 6 O at 1.76–2.09 Å
Ti ×4 at 0.8726 0.4780 0.0001; neighbours 6 O at 1.71–2.24 Å
P ×4 at 0.9798 0.6591 0.2700; neighbours 4 O at 1.52–1.55 Å
P ×4 at 0.6838 0.4741 0.5061; neighbours 4 O at 1.52–1.54 Å
O ×4 at 0.8787 0.7977 0.2693; neighbours 1 P at 1.53 Å, 1 Ti at 2.01 Å, 1 Na at 2.55 Å
O ×4 at 0.7406 0.5045 0.3789; neighbours 1 P at 1.53 Å, 1 Ti at 1.98 Å, 1 Na at 2.54 Å
O ×4 at 0.7545 0.5045 0.1265; neighbours 2 Ti at 1.76–2.00 Å, 2 Na at 2.58–2.71 Å
O ×4 at 0.0740 0.8075 0.2361; neighbours 1 P at 1.54 Å, 1 Ti at 1.92 Å
O ×4 at 0.7921 0.4533 0.8700; neighbours 2 Ti at 1.71–2.09 Å, 1 Na at 2.49 Å
O ×4 at 0.7714 0.4440 0.6077; neighbours 1 P at 1.54 Å, 1 Ti at 1.99 Å, 2 Na at 2.48–2.79 Å
O ×4 at 0.9925 0.5709 0.4062; neighbours 1 P at 1.55 Å, 1 Ti at 1.98 Å, 1 Na at 2.40 Å
O ×4 at 0.6083 0.2839 0.4986; neighbours 1 P at 1.52 Å, 1 Ti at 1.93 Å
O ×4 at 0.6180 0.6689 0.5450; neighbours 1 P at 1.53 Å, 1 Ti at 1.99 Å, 2 Na at 2.49–2.81 Å
O ×4 at 0.9714 0.4733 0.1769; neighbours 1 P at 1.52 Å, 1 Ti at 2.24 Å, 2 Na at 2.35–2.57 Å
Volume 103.1 Å³ per formula unit, formation energy -2197 kJ/mol